Relaxed crystal structure (computed, machine-learned potential, ±1.2 kcal/mol per atom)

HfZn22
Space group Fd-3m (No. 227), 184 atoms in the conventional cell, origin choice 2
Cell: a = 14.023 Å
Hf ×8 at 0.8750 0.8750 0.3750; neighbours 16 Zn at 2.99–3.04 Å
Zn ×48 at 0.8750 0.8750 0.7356; neighbours 12 Zn at 2.49–2.81 Å
Zn ×96 at 0.1811 0.8118 0.8118; neighbours 11 Zn at 2.51–2.94 Å, 1 Hf at 2.99 Å
Zn ×16 at 0.5000 0.7500 0.7500; neighbours 12 Zn at 2.94 Å, 2 Hf at 3.04 Å
Zn ×16 at 0.0000 0.7500 0.7500; neighbours 12 Zn at 2.49–2.82 Å
Volume 344.7 Å³ per formula unit, formation energy -24 kcal/mol

---

Relaxed crystal structures (±5 kJ/mol per atom)

### Ti3N
Space group I4/mmm (No. 139), 8 atoms in the conventional cell
Cell: a = 3.017 Å, c = 11.837 Å
Ti ×4 at 0.5000 0.5000 0.1749
Ti ×2 at 0.0000 0.0000 0.0000
N ×2 at 0.0000 0.0000 0.5000
Volume 53.9 Å³ per formula unit, formation energy −363 kJ/mol

### Mg14ZnYO16
Space group P4/mmm (No. 123), 32 atoms in the conventional cell
Cell: a = 8.585 Å, c = 4.286 Å
Y ×1 at 0.5000 0.5000 0.0000
Mg ×2 at 0.0000 0.5000 0.0000
Mg ×4 at 0.7642 0.5000 0.5000
Mg ×4 at 0.7523 0.0000 0.5000
Mg ×4 at 0.7587 0.7587 0.0000
Zn ×1 at 0.0000 0.0000 0.0000
O ×4 at 0.5000 0.7577 0.0000
O ×4 at 0.0000 0.7389 0.0000
O ×4 at 0.7486 0.7486 0.5000
O ×1 at 0.5000 0.5000 0.5000
O ×2 at 0.0000 0.5000 0.5000
O ×1 at 0.0000 0.0000 0.5000
Volume 315.9 Å³ per formula unit, formation energy −9105 kJ/mol
Same arrangement of atoms: Mg14CuSnO16, LiMg14FeO16, Mg14CuVO16, Mg14ZnNiO16

### ReHC4O4
Space group P-1 (No. 2), 200 atoms in the conventional cell
Cell: a = 9.132 Å, b = 18.038 Å, c = 19.135 Å, α = 76.96 °, β = 88.50 °, γ = 86.00 °
Re: neighbours 2 H at 1.78–1.84 Å, 4 C at 1.93–2.01 Å, 2 Re at 3.29–3.47 Å
H: neighbours 2 Re at 1.78–1.84 Å
C: neighbours 1 O at 1.14 Å, 1 Re at 1.93–2.01 Å
O: neighbours 1 C at 1.14 Å
Volume 153.2 Å³ per formula unit, formation energy −663 kJ/mol